Reactions of solids, 0 K (calculated, from a machine-learned potential)

3 CdSe + 2 LaI3 -> 3 CdI2 + La2Se3   55 ± 40 kJ/mol
Na3N + GaI3 -> 3 NaI + GaN   -856 ± 30 kJ/mol


Mixtures of solids and their lowest-energy products at 0 K

CdSe + P2Se5 = 2 Se + PSe + CdPSe3   -0.47 ± 0.3 eV
SrO + MgO: no products of lower energy found
TcO2 + Pu = Tc + PuO2   -6.17 ± 0.08 eV
GaCl3 + NdCl3: no products of lower energy found
5 La2Se3 + 4 Ag2Se = 8 Ag + La10Se19   -0.59 ± 1.4 eV
Lu2O3 + Ru: no products of lower energy found